## Mixtures of solids and their lowest-energy products at 0 K (computed)

SnBr4 + W -> SnBr2 + WBr2
Formation energies (eV): SnBr4 -3.85; W 0.00; SnBr2 -2.51; WBr2 -1.57.
ΔE = 1×(-2.51) + 1×(-1.57) − 1×(-3.85) − 1×(0.00) = -0.23 ± 0.12 eV

FeBr2 + HoBr3: no products of lower energy found

CO2 + HfO2: no products of lower energy found

OsTe2 + Bi2Te3: no products of lower energy found

FeF3 + Rh: no products of lower energy found

Ac2S3 + Ir2S3: no products of lower energy found

Pm2O3 + Re2O7: no products of lower energy found

3 IrSe2 + 4 Nd -> 3 Ir + 2 Nd2Se3
Formation energies (eV): IrSe2 -1.160; Nd 0.000; Ir 0.000; Nd2Se3 -11.027.
ΔE = 3×(0.000) + 2×(-11.027) − 3×(-1.160) − 4×(0.000) ≈ -18.57 ± 0.5 eV

LaF3 + IrF4: no products of lower energy found

SiS2 + PtS2: no products of lower energy found


CrBr3 + AgBr: no products of lower energy found

LiBr + Tl: no products of lower energy found

NdN + Pm = Nd + PmN
Formation energies (kcal/mol): NdN -73; Pm 0; Nd 0; PmN -76.
ΔE = 1×(0) + 1×(-76) − 1×(-73) − 1×(0) = -3 ± 6 kcal/mol

Cr2S3 + WS2: no products of lower energy found

AgBr + TlBr3: no products of lower energy found

EuF3 + Ag: no products of lower energy found

TbBr3 + Fe: no products of lower energy found

OsBr4 + SnBr4: no products of lower energy found


OsSe2 + PuSe2: no products of lower energy found
AsBr3 + TcBr4: no products of lower energy found
NdN + CeN = CeNdN2   -0.01 ± 0.14 eV


CoF3 + WF6: no products of lower energy found
TcS2 + Lu2S3: no products of lower energy found
PrCl3 + SrCl2: no products of lower energy found
CrO3 + Nd2O3 → NdO2 + NdCrO4   -111 ± 14 kJ/mol
Cr2O3 + Pm2O3: no products of lower energy found
Ag2S + Bi2S3 → 2 AgBiS2   -6 ± 18 kJ/mol
IrS2 + 4 Tl → Ir + 2 Tl2S   -35 ± 20 kJ/mol
CaO + Na2O: no products of lower energy found